## Crystal structure (calculated, from a machine-learned potential, ±3 kJ/mol per atom)

AgNi7La5Sm3O20
Space group P1 (No. 1), 144 atoms in the conventional cell
Cell: a = 10.729 Å, b = 11.087 Å, c = 17.468 Å, α = 108.15 °, β = 107.16 °, γ = 90.62 °
La: neighbours 8 to 11 O at 2.29–3.40 Å
Sm: neighbours 6 to 9 O at 2.21–3.23 Å
Ni: neighbours 4 to 6 O at 1.85–2.26 Å
Ag: neighbours 3 to 5 O at 2.08–2.65 Å
O: neighbours 1 to 2 Ni at 1.85–2.26 Å, 0 to 4 La at 2.29–3.40 Å, 0 to 4 Sm at 2.21–3.23 Å, 0 to 1 Ag at 2.08–2.65 Å
Volume 468.6 Å³ per formula unit, formation energy -8558 kJ/mol